Relaxed crystal structure (computed, ±0.03 eV per atom)

Na3Al2Sn2P5SO24
Space group P1 (No. 1), 111 atoms in the conventional cell
Cell: a = 8.446 Å, b = 8.448 Å, c = 21.624 Å, α = 89.96 °, β = 89.95 °, γ = 60.14 °
Na: neighbours 6 to 8 O at 2.25–3.00 Å
Al: neighbours 6 O at 1.80–1.99 Å
Sn: neighbours 6 O at 1.96–2.13 Å
P: neighbours 4 O at 1.50–1.55 Å
S: neighbours 4 O at 1.44–1.49 Å
O: neighbours 0 to 1 S at 1.44–1.49 Å, 0 to 1 Sn at 1.96–2.13 Å, 0 to 1 P at 1.50–1.55 Å, 0 to 2 Na at 2.25–3.00 Å, 0 to 1 Al at 1.80–1.99 Å
Volume 446.0 Å³ per formula unit, formation energy -93.12 eV per formula unit